## Crystal structures (calculated, machine-learned potential, ±5 kJ/mol per atom)

AgSbS2
Space group Fdd2 (No. 43), 32 atoms in the conventional cell
Cell: a = 7.808 Å, b = 11.085 Å, c = 7.908 Å
Ag ×8 at 0.2500 0.7500 0.4695
Sb ×8 at 0.7500 0.2500 0.9878
S ×16 at 0.2288 0.4977 0.5215
Volume 85.6 Å³ per formula unit, formation energy -90 kJ/mol

---

CaB2H8
Space group C2/c (No. 15), 44 atoms in the conventional cell
Cell: a = 7.256 Å, b = 8.723 Å, c = 7.335 Å, β = 118.73 °
Ca ×4 at 0.0000 0.6294 0.7500
B ×8 at 0.7682 0.6151 0.3023
H ×8 at 0.7147 0.7172 0.1743
H ×8 at 0.9603 0.6207 0.4030
H ×8 at 0.8098 0.1283 0.0832
H ×8 at 0.7047 0.4935 0.2135
Volume 101.8 Å³ per formula unit, formation energy -413 kJ/mol

---

SrZnV2O7
Space group P2_1/c (No. 14), 44 atoms in the conventional cell
Cell: a = 7.391 Å, b = 6.661 Å, c = 13.361 Å, β = 117.43 °
Sr ×4 at 0.7257 0.3481 0.4776
V ×4 at 0.1959 0.4120 0.7791
V ×4 at 0.7189 0.8437 0.4634
Zn ×4 at 0.7081 0.3912 0.7326
O ×4 at 0.2758 0.9133 0.2170
O ×4 at 0.3338 0.3006 0.3070
O ×4 at 0.2970 0.9755 0.6286
O ×4 at 0.4829 0.1760 0.0783
O ×4 at 0.0579 0.8681 0.8015
O ×4 at 0.2468 0.4974 0.9189
O ×4 at 0.9178 0.6967 0.4967
Volume 146.0 Å³ per formula unit, formation energy -2735 kJ/mol

---

Cr3Te4
Space group C2/m (No. 12), 14 atoms in the conventional cell
Cell: a = 13.982 Å, b = 3.950 Å, c = 6.880 Å, β = 118.17 °
Cr ×2 at 0.0000 0.0000 0.0000
Cr ×4 at 0.7415 0.0000 0.7223
Te ×4 at 0.6327 0.0000 0.9715
Te ×4 at 0.8807 0.0000 0.5471
Volume 167.5 Å³ per formula unit, formation energy -230 kJ/mol

---

Sm5Ge3
Space group P6_3/mcm (No. 193), 16 atoms in the conventional cell
Cell: a = 8.648 Å, c = 6.455 Å
Sm ×4 at 0.6667 0.3333 0.0000
Sm ×6 at 0.7504 0.7504 0.7500
Ge ×6 at 0.3918 0.3918 0.7500
Volume 209.0 Å³ per formula unit, formation energy -656 kJ/mol

---

Cr4Al13Si4
Space group F-43m (No. 216), 84 atoms in the conventional cell
Cell: a = 10.871 Å
Al ×4 at 0.7500 0.7500 0.7500
Al ×24 at 0.7500 0.7500 0.0599
Al ×24 at 0.0000 0.0000 0.8095
Cr ×16 at 0.5926 0.9074 0.0926
Si ×16 at 0.8772 0.6228 0.8772
Volume 321.2 Å³ per formula unit, formation energy -338 kJ/mol

---

NaMnPO4
Space group Pnma (No. 62), 28 atoms in the conventional cell
Cell: a = 10.492 Å, b = 6.293 Å, c = 4.965 Å
Na ×4 at 0.5000 0.5000 0.0000
Mn ×4 at 0.7837 0.7500 0.9931
P ×4 at 0.6061 0.7500 0.4378
O ×8 at 0.6749 0.5564 0.3096
O ×4 at 0.9676 0.7500 0.1629
O ×4 at 0.6124 0.7500 0.7445
Volume 82.0 Å³ per formula unit, formation energy -1717 kJ/mol

---

K3BiO4
Space group P-1 (No. 2), 16 atoms in the conventional cell
Cell: a = 6.406 Å, b = 6.559 Å, c = 7.593 Å, α = 101.45 °, β = 96.78 °, γ = 105.54 °
K ×2 at 0.6695 0.7770 0.9786
K ×2 at 0.8372 0.2328 0.8333
K ×2 at 0.6478 0.7712 0.4632
Bi ×2 at 0.8422 0.2995 0.3150
O ×2 at 0.9809 0.8975 0.7687
O ×2 at 0.2365 0.5224 0.8540
O ×2 at 0.4474 0.9414 0.7311
O ×2 at 0.1842 0.5554 0.4257
Volume 148.1 Å³ per formula unit, formation energy -1125 kJ/mol